# YFeW2O8 polymorphs (computed, machine-learned potential, ±8 kJ/mol)

a) P-1, 141.2 Å³ per formula unit, energy above the lowest 2.8 kJ/mol; a = 5.032 Å, b = 5.650 Å, c = 9.981 Å, α = 91.1 °, β = 95.4 °, γ = 91.2 °
   Y: 8 O at 2.17–3.01 Å
   Fe: 6 O at 1.96–2.54 Å
   W: 6 O at 1.78–2.16 Å
   O: 1 to 2 W at 1.78–2.16 Å, 0 to 1 Fe at 1.96–2.54 Å, 1 Y at 2.17–3.01 Å
b) Pc, 140.7 Å³ per formula unit, energy above the lowest 0.0 kJ/mol; a = 5.081 Å, b = 5.588 Å, c = 10.724 Å, β = 112.5 °
   Y: 8 O at 2.19–2.75 Å
   Fe: 6 O at 1.96–2.30 Å
   W: 6 O at 1.81–2.15 Å
   O: 1 to 2 W at 1.81–2.15 Å, 0 to 1 Fe at 1.96–2.30 Å, 1 Y at 2.19–2.75 Å
c) P1, 149.5 Å³ per formula unit, energy above the lowest 56.1 kJ/mol; a = 5.036 Å, b = 5.846 Å, c = 5.856 Å, α = 109.2 °, β = 90.4 °, γ = 111.8 °
   Y: 7 O at 2.23–3.19 Å
   Fe: 4 O at 1.91–2.33 Å
   W: 6 O at 1.77–2.18 Å
   O: 1 to 2 W at 1.77–2.18 Å, 0 to 1 Y at 2.23–3.19 Å, 0 to 1 Fe at 1.91–2.33 Å